# Relaxed crystal structure (computed, from a machine-learned potential, ±0.05 eV/atom)

Ba2HgIn
Space group Fm-3m (No. 225), 16 atoms in the conventional cell
Cell: a = 8.323 Å
Ba ×8 at 0.2500 0.7500 0.7500
In ×4 at 0.0000 0.5000 0.0000
Hg ×4 at 0.0000 0.0000 0.0000
Volume 144.1 Å³ per formula unit, formation energy -0.538 eV/atom
Same arrangement of atoms: Y2PtCu, Yb2PdCu, Er2CuZn, MgSm2Cd